## Crystal structures (computed, ±1.2 kcal/mol per atom)

IrBr6O2
Space group Fm-3m (No. 225), 36 atoms in the conventional cell
Cell: a = 9.746 Å
Ir ×4; neighbours 6 Br at 2.43 Å
Br ×24; neighbours 1 Ir at 2.43 Å
O ×8
Volume 231.4 Å³ per formula unit, formation energy 134 kcal/mol

EuOs4B4
Space group P4_2/n (No. 86), 18 atoms in the conventional cell
Cell: a = 7.511 Å, c = 4.006 Å
Eu ×2; neighbours 12 B at 2.90–3.47 Å, 12 Os at 3.16–3.73 Å, 2 Eu at 4.01 Å
B ×8; neighbours 1 B at 1.77 Å, 5 Os at 2.13–2.74 Å, 3 Eu at 2.90–3.47 Å
Os ×8; neighbours 5 B at 2.13–2.74 Å, 6 Os at 2.71–2.86 Å, 3 Eu at 3.16–3.73 Å
Volume 113.0 Å³ per formula unit, formation energy -48 kcal/mol

LiMn4O8
Space group F-43m (No. 216), 52 atoms in the conventional cell
Cell: a = 8.084 Å
Li ×4; neighbours 4 O at 1.93 Å
Mn ×16; neighbours 6 O at 1.90–1.93 Å
O ×16; neighbours 3 Mn at 1.90 Å
O ×16; neighbours 1 Li at 1.93 Å, 3 Mn at 1.93 Å
Volume 132.1 Å³ per formula unit, formation energy -582 kcal/mol

LaRh2
Space group Fd-3m (No. 227), 24 atoms in the conventional cell
Cell: a = 7.622 Å
La ×8; neighbours 12 Rh at 3.16 Å, 4 La at 3.30 Å
Rh ×16; neighbours 6 Rh at 2.69 Å, 6 La at 3.16 Å
Volume 55.3 Å³ per formula unit, formation energy -44 kcal/mol

LiCr2S4
Space group Pnma (No. 62), 28 atoms in the conventional cell
Cell: a = 11.734 Å, b = 6.847 Å, c = 5.757 Å
Li ×4; neighbours 4 S at 2.22–2.35 Å
Cr ×4; neighbours 6 S at 2.31–2.41 Å
Cr ×4; neighbours 6 S at 2.36–2.43 Å
S ×8; neighbours 1 Li at 2.29 Å, 3 Cr at 2.38–2.43 Å
S ×4; neighbours 1 Li at 2.35 Å, 3 Cr at 2.38–2.41 Å
S ×4; neighbours 1 Li at 2.22 Å, 3 Cr at 2.31–2.36 Å
Volume 115.6 Å³ per formula unit, formation energy -136 kcal/mol

CaNiWO6
Space group Pnn2 (No. 34), 18 atoms in the conventional cell
Cell: a = 4.976 Å, b = 5.474 Å, c = 10.012 Å
Ca ×2; neighbours 6 O at 2.32–2.39 Å
Ni ×2; neighbours 6 O at 1.88–1.95 Å, 2 W at 2.50 Å
W ×2; neighbours 6 O at 1.87–1.97 Å, 2 Ni at 2.50 Å
O ×4; neighbours 1 W at 1.91 Å, 1 Ni at 1.91 Å, 1 Ca at 2.39 Å
O ×4; neighbours 1 Ni at 1.88 Å, 1 W at 1.97 Å, 1 Ca at 2.32 Å
O ×4; neighbours 1 W at 1.87 Å, 1 Ni at 1.95 Å, 1 Ca at 2.33 Å
Volume 136.3 Å³ per formula unit, formation energy -369 kcal/mol

NaNdEuWO6
Space group F-43m (No. 216), 40 atoms in the conventional cell
Cell: a = 7.972 Å
Na ×4; neighbours 6 O at 2.09 Å
Nd ×4; neighbours 12 O at 2.82 Å
Eu ×4; neighbours 12 O at 2.82 Å
W ×4; neighbours 6 O at 1.89 Å
O ×24; neighbours 1 W at 1.89 Å, 1 Na at 2.09 Å, 2 Nd at 2.82 Å, 2 Eu at 2.82 Å
Volume 126.7 Å³ per formula unit, formation energy -632 kcal/mol

K2Cu2Te5
Space group Cmcm (No. 63), 36 atoms in the conventional cell
Cell: a = 11.349 Å, b = 7.681 Å, c = 11.848 Å
K ×8; neighbours 10 Te at 3.57–3.78 Å, 2 Cu at 3.66 Å, 3 K at 3.97–4.67 Å
Cu ×8; neighbours 1 Cu at 2.54 Å, 4 Te at 2.59–2.65 Å, 2 K at 3.66 Å
Te ×8; neighbours 2 Cu at 2.65 Å, 1 Te at 2.80 Å, 4 K at 3.60–3.62 Å
Te ×8; neighbours 2 Cu at 2.59–2.65 Å, 1 Te at 2.78 Å, 4 K at 3.57–3.69 Å
Te ×4; neighbours 2 Te at 2.78 Å, 4 K at 3.78 Å
Volume 258.2 Å³ per formula unit, formation energy -110 kcal/mol